## Relaxed crystal structure (calculated, machine-learned potential, ±0.03 eV per atom)

Ca2AlVO6
Space group Fm-3m (No. 225), 40 atoms in the conventional cell
Cell: a = 7.430 Å
Ca ×8 at 0.2500 0.7500 0.2500
Al ×4 at 0.5000 0.0000 0.0000
V ×4 at 0.5000 0.0000 0.5000
O ×24 at 0.2509 0.0000 0.5000
Volume 102.5 Å³ per formula unit, formation energy -30.95 eV per formula unit
Same arrangement of atoms: K2LiFeF6, Sr2InNbO6, Eu2YNbO6, Rb2AgInBr6